# Relaxed crystal structures (computed, ±0.03 eV per atom)

### PdN2Cl6
Space group Fm-3m (No. 225), 36 atoms in the conventional cell
Cell: a = 9.254 Å
Pd ×4 at 0.5000 0.5000 0.0000; neighbours 6 Cl at 2.29 Å
N ×8 at 0.2500 0.7500 0.2500
Cl ×24 at 0.0000 0.0000 0.7522; neighbours 1 Pd at 2.29 Å
Volume 198.1 Å³ per formula unit, formation energy 10.39 eV per formula unit

### Li4Fe3OF8
Space group P1 (No. 1), 16 atoms in the conventional cell
Cell: a = 2.861 Å, b = 4.970 Å, c = 11.341 Å, α = 101.19 °, β = 90.55 °, γ = 106.05 °
Li ×1 at 0.8738 0.7376 0.4397; neighbours 6 F at 1.93–2.07 Å
Li ×1 at 0.7723 0.5450 0.1283; neighbours 6 F at 1.91–2.15 Å
Li ×1 at 0.1574 0.3054 0.5514; neighbours 6 F at 1.98–2.12 Å
Li ×1 at 0.9881 0.9924 0.0089; neighbours 5 F at 1.99–2.08 Å, 1 O at 2.07 Å
Fe ×1 at 0.4392 0.8522 0.7252; neighbours 2 O at 2.04–2.06 Å, 4 F at 2.13–2.17 Å
Fe ×1 at 0.2314 0.4825 0.8791; neighbours 2 O at 1.95–2.08 Å, 4 F at 2.06–2.16 Å
Fe ×1 at 0.5671 0.1411 0.2959; neighbours 7 F at 2.07–2.21 Å
O ×1 at 0.8847 0.7410 0.8365; neighbours 4 Fe at 1.95–2.08 Å, 1 Li at 2.07 Å
F ×1 at 0.3702 0.7456 0.0573; neighbours 4 Li at 1.97–2.00 Å, 1 Fe at 2.15 Å
F ×1 at 0.9112 0.8214 0.2762; neighbours 2 Li at 1.91–1.97 Å, 2 Fe at 2.07 Å
F ×1 at 0.8247 0.6325 0.5952; neighbours 3 Li at 1.93–2.12 Å, 2 Fe at 2.16–2.17 Å
F ×1 at 0.2120 0.4265 0.3944; neighbours 3 Li at 1.98–2.07 Å, 2 Fe at 2.12–2.14 Å
F ×1 at 0.1190 0.2611 0.1679; neighbours 3 Li at 1.99–2.12 Å, 2 Fe at 2.19 Å
F ×1 at 0.1000 0.1771 0.7098; neighbours 1 Li at 2.01 Å, 3 Fe at 2.13–2.16 Å
F ×1 at 0.6017 0.2541 0.9569; neighbours 3 Li at 2.04–2.15 Å, 2 Fe at 2.06–2.14 Å
F ×1 at 0.5229 0.0359 0.4766; neighbours 4 Li at 1.99–2.01 Å, 1 Fe at 2.21 Å
Volume 151.7 Å³ per formula unit, formation energy -41.95 eV per formula unit


# Relaxed crystal structures (±5 kJ/mol per atom)

### Fe2C9O8F2
Space group P2_1 (No. 4), 42 atoms in the conventional cell
Cell: a = 6.138 Å, b = 11.813 Å, c = 8.405 Å, β = 107.07 °
Fe ×2 at 0.2594 0.7733 0.9931
Fe ×2 at 0.1353 0.7266 0.6767
C ×2 at 0.4587 0.8659 0.1309
C ×2 at 0.4426 0.7483 0.8363
C ×2 at 0.0645 0.6108 0.7949
C ×2 at 0.7668 0.1309 0.4535
C ×2 at 0.1087 0.8934 0.8754
C ×2 at 0.0407 0.7595 0.1007
C ×2 at 0.8315 0.7411 0.5666
C ×2 at 0.8117 0.3555 0.4280
C ×2 at 0.6015 0.1452 0.9004
O ×2 at 0.9797 0.4771 0.1733
O ×2 at 0.5830 0.9269 0.2167
O ×2 at 0.6448 0.7513 0.4918
O ×2 at 0.2976 0.5678 0.4682
O ×2 at 0.9997 0.0297 0.1587
O ×2 at 0.7838 0.4324 0.5010
O ×2 at 0.0829 0.2493 0.8221
O ×2 at 0.4936 0.5707 0.1736
F ×2 at 0.5903 0.6588 0.8648
F ×2 at 0.4263 0.3354 0.1899
Volume 291.3 Å³ per formula unit, formation energy -1650 kJ/mol

---

### HfSb3
Space group P2_1/m (No. 11), 8 atoms in the conventional cell
Cell: a = 5.735 Å, b = 5.023 Å, c = 7.400 Å, β = 112.20 °
Hf ×2 at 0.4404 0.7500 0.6717
Sb ×2 at 0.1000 0.2500 0.4226
Sb ×2 at 0.2883 0.2500 0.8878
Sb ×2 at 0.7395 0.2500 0.7721
Volume 98.7 Å³ per formula unit, formation energy -68 kJ/mol

---

### KH2PO4
Space group Cc (No. 9), 128 atoms in the conventional cell
Cell: a = 12.257 Å, b = 8.973 Å, c = 13.977 Å, β = 91.89 °
K ×4 at 0.7501 0.6026 0.7029
K ×4 at 0.9806 0.3724 0.9677
K ×4 at 0.9809 0.8871 0.9573
K ×4 at 0.2485 0.6041 0.7260
P ×4 at 0.7231 0.5958 0.9568
P ×4 at 0.9946 0.3596 0.7106
P ×4 at 0.9939 0.8342 0.7204
P ×4 at 0.2344 0.6126 0.9632
H ×4 at 0.7425 0.3770 0.8882
H ×4 at 0.8700 0.3484 0.5951
H ×4 at 0.0098 0.1281 0.7664
H ×4 at 0.9880 0.6138 0.7900
H ×4 at 0.1095 0.8600 0.6051
H ×4 at 0.1204 0.3542 0.5762
H ×4 at 0.2305 0.3277 0.9047
H ×4 at 0.3552 0.3855 0.5816
O ×4 at 0.7025 0.4737 0.8777
O ×4 at 0.7715 0.7309 0.8995
O ×4 at 0.7965 0.2198 0.9030
O ×4 at 0.8076 0.4588 0.5293
O ×4 at 0.9125 0.2770 0.6381
O ×4 at 0.9187 0.7699 0.6436
O ×4 at 0.9336 0.4568 0.7779
O ×4 at 0.0190 0.7164 0.8015
O ×4 at 0.0516 0.2247 0.7636
O ×4 at 0.0799 0.4424 0.6563
O ×4 at 0.1100 0.8634 0.6776
O ×4 at 0.1147 0.1382 0.9967
O ×4 at 0.1509 0.2925 0.5216
O ×4 at 0.1790 0.4863 0.9108
O ×4 at 0.3134 0.4618 0.5420
O ×4 at 0.4535 0.4731 0.7678
Volume 96.0 Å³ per formula unit, formation energy -1585 kJ/mol